Crystal structure (calculated, ±0.03 eV/atom)

### ScBiO3
Space group R3m (No. 160), 15 atoms in the conventional cell
Cell: a = 5.825 Å, c = 7.394 Å
Sc ×3 at 0.0000 0.0000 0.0069
Bi ×3 at 0.0000 0.0000 0.5998
O ×9 at 0.6918 0.8459 0.7977
Volume 72.4 Å³ per formula unit, formation energy -2.541 eV/atom